Crystal structures (calculated, ±0.7 kcal/mol per atom)

### ZnBi4O8
Space group P1 (No. 1), 13 atoms in the conventional cell
Cell: a = 5.731 Å, b = 5.843 Å, c = 6.502 Å, α = 70.36 °, β = 80.40 °, γ = 77.46 °
Zn ×1 at 0.5059 0.3489 0.7012; neighbours 4 O at 1.93–2.04 Å
Bi ×1 at 0.4782 0.9907 0.4468; neighbours 6 O at 2.05–2.22 Å
Bi ×1 at 0.5379 0.5491 0.1026; neighbours 5 O at 2.10–2.55 Å
Bi ×1 at 0.0010 0.5807 0.4760; neighbours 6 O at 2.16–2.90 Å
Bi ×1 at 0.9874 0.9378 0.8988; neighbours 6 O at 2.09–2.89 Å
O ×1 at 0.7730 0.2829 0.8701; neighbours 1 Zn at 1.93 Å, 3 Bi at 2.09–2.86 Å
O ×1 at 0.6535 0.3101 0.4040; neighbours 1 Zn at 2.04 Å, 2 Bi at 2.10–2.22 Å
O ×1 at 0.2027 0.7952 0.1881; neighbours 3 Bi at 2.18–2.25 Å
O ×1 at 0.2898 0.1229 0.7093; neighbours 1 Zn at 1.98 Å, 3 Bi at 2.14–2.90 Å
O ×1 at 0.2975 0.2678 0.2098; neighbours 2 Bi at 2.05–2.23 Å
O ×1 at 0.7645 0.8250 0.6360; neighbours 3 Bi at 2.08–2.61 Å
O ×1 at 0.7073 0.8064 0.2397; neighbours 4 Bi at 2.11–2.51 Å
O ×1 at 0.3014 0.6824 0.6176; neighbours 1 Zn at 1.99 Å, 3 Bi at 2.14–2.89 Å
Volume 199.1 Å³ per formula unit, formation energy −326 kcal/mol

### MgSm2Bi2Ti3O12
Space group Cm (No. 8), 40 atoms in the conventional cell
Cell: a = 5.299 Å, b = 5.299 Å, c = 18.593 Å, β = 90.04 °
Sm ×2 at 0.1969 0.5000 0.1761; neighbours 8 O at 2.37–2.75 Å
Sm ×2 at 0.2013 0.0000 0.8247; neighbours 8 O at 2.40–2.75 Å
Mg ×2 at 0.2014 0.0000 0.0392; neighbours 5 O at 1.95–2.00 Å
Ti ×2 at 0.2010 0.5000 0.7149; neighbours 6 O at 1.75–2.77 Å
Ti ×2 at 0.2015 0.5000 0.9626; neighbours 5 O at 1.83–2.01 Å
Ti ×2 at 0.1989 0.0000 0.2819; neighbours 6 O at 1.75–2.56 Å
Bi ×2 at 0.1996 0.5000 0.4301; neighbours 8 O at 2.26–2.83 Å
Bi ×2 at 0.1998 0.0000 0.5668; neighbours 8 O at 2.26–2.84 Å
O ×2 at 0.1993 0.0000 0.3762; neighbours 1 Ti at 1.75 Å, 4 Bi at 2.83 Å
O ×4 at 0.4488 0.2493 0.2546; neighbours 2 Ti at 1.94 Å, 2 Sm at 2.37 Å
O ×4 at 0.4498 0.2495 0.4986; neighbours 4 Bi at 2.26 Å
O ×4 at 0.9516 0.2501 0.0022; neighbours 2 Mg at 2.00 Å, 2 Ti at 2.01 Å
O ×4 at 0.9511 0.2501 0.7438; neighbours 2 Ti at 1.95 Å, 2 Sm at 2.40 Å
O ×2 at 0.2007 0.5000 0.6210; neighbours 1 Ti at 1.75 Å, 4 Bi at 2.83 Å
O ×2 at 0.2028 0.0000 0.1442; neighbours 1 Mg at 1.95 Å, 1 Ti at 2.56 Å, 4 Sm at 2.68–2.75 Å
O ×2 at 0.2014 0.5000 0.8640; neighbours 2 Ti at 1.83–2.77 Å, 4 Sm at 2.75 Å
Volume 261.0 Å³ per formula unit, formation energy −1274 kcal/mol

* * *

Crystal structures (±5 kJ/mol per atom)

CdH4C4O6
Space group P2_1/c (No. 14), 60 atoms in the conventional cell
Cell: a = 8.253 Å, b = 12.007 Å, c = 6.169 Å, β = 103.62 °
Cd ×4 at 0.7281 0.8699 0.6842; neighbours 6 O at 2.21–2.42 Å
H ×4 at 0.5461 0.0560 0.7739; neighbours 1 O at 0.98 Å
H ×4 at 0.7361 0.0942 0.8257; neighbours 1 O at 0.98 Å
H ×4 at 0.7536 0.6406 0.6545; neighbours 1 O at 0.99 Å
H ×4 at 0.9234 0.6891 0.6136; neighbours 1 O at 1.00 Å
C ×4 at 0.1140 0.9075 0.6980; neighbours 1 O at 1.25 Å, 2 C at 1.45 Å
C ×4 at 0.1807 0.7961 0.6764; neighbours 1 O at 1.25 Å, 2 C at 1.46 Å
C ×4 at 0.3408 0.8446 0.6643; neighbours 1 O at 1.25 Å, 2 C at 1.46 Å
C ×4 at 0.2723 0.9551 0.6813; neighbours 1 O at 1.28 Å, 2 C at 1.45 Å
O ×4 at 0.9796 0.9468 0.7217; neighbours 1 C at 1.25 Å, 1 Cd at 2.23 Å
O ×4 at 0.1244 0.6994 0.6674; neighbours 1 C at 1.25 Å
O ×4 at 0.4740 0.8021 0.6412; neighbours 1 C at 1.25 Å, 1 Cd at 2.21 Å
O ×4 at 0.3261 0.0547 0.6780; neighbours 1 C at 1.28 Å, 1 Cd at 2.35 Å
O ×4 at 0.6612 0.0305 0.8249; neighbours 2 H at 0.98 Å, 1 Cd at 2.24 Å
O ×4 at 0.7994 0.6960 0.5658; neighbours 2 H at 0.99 Å, 2 Cd at 2.33–2.42 Å
Volume 148.5 Å³ per formula unit, formation energy -1304 kJ/mol

ErPdPb
Space group P-62m (No. 189), 9 atoms in the conventional cell
Cell: a = 7.637 Å, c = 3.815 Å
Er ×3 at 0.3962 0.3962 0.5000; neighbours 5 Pd at 3.02 Å, 6 Pb at 3.19–3.29 Å, 6 Er at 3.82–4.06 Å
Pd ×2 at 0.6667 0.3333 0.0000; neighbours 3 Pb at 2.82 Å, 6 Er at 3.02 Å
Pd ×1 at 0.0000 0.0000 0.5000; neighbours 6 Pb at 2.80 Å, 3 Er at 3.03 Å
Pb ×3 at 0.7307 0.7307 0.0000; neighbours 4 Pd at 2.80–2.82 Å, 6 Er at 3.19–3.29 Å, 2 Pb at 3.56 Å
Volume 64.2 Å³ per formula unit, formation energy -255 kJ/mol
Same arrangement of atoms: TbRhIn, TmPtSn, HfIrSn, YNiIn

V2OF5
Space group C2 (No. 5), 64 atoms in the conventional cell
Cell: a = 9.319 Å, b = 5.074 Å, c = 17.185 Å, β = 102.86 °
V ×4 at 0.8115 0.4327 0.9352; neighbours 5 F at 1.89–1.97 Å, 1 O at 1.99 Å
V ×4 at 0.3109 0.4420 0.4364; neighbours 5 F at 1.90–1.94 Å, 1 O at 1.99 Å
V ×4 at 0.5733 0.4621 0.1887; neighbours 1 O at 1.62 Å, 5 F at 1.91–2.05 Å
V ×4 at 0.5474 0.9551 0.6830; neighbours 1 O at 1.62 Å, 5 F at 1.91–2.03 Å
O ×4 at 0.6121 0.0337 0.3721; neighbours 2 V at 1.62–1.99 Å
O ×4 at 0.8557 0.2132 0.8473; neighbours 2 V at 1.62–1.99 Å
F ×4 at 0.9018 0.7286 0.8977; neighbours 2 V at 1.90–1.95 Å
F ×4 at 0.6264 0.5353 0.8726; neighbours 2 V at 1.89–1.96 Å
F ×2 at 0.5000 0.8356 0.0000; neighbours 2 V at 1.92 Å
F ×4 at 0.3964 0.7472 0.4020; neighbours 2 V at 1.90–1.96 Å
F ×4 at 0.7261 0.1353 0.9736; neighbours 2 V at 1.89–1.97 Å
F ×4 at 0.7233 0.6353 0.4735; neighbours 2 V at 1.92 Å
F ×4 at 0.5203 0.6288 0.2787; neighbours 2 V at 1.92–1.94 Å
F ×2 at 0.5000 0.3282 0.5000; neighbours 2 V at 1.94 Å
F ×4 at 0.3415 0.2477 0.3465; neighbours 2 V at 1.91–1.94 Å
F ×4 at 0.5282 0.1386 0.7771; neighbours 2 V at 1.91–2.05 Å
F ×4 at 0.7486 0.8325 0.7444; neighbours 2 V at 1.91–2.03 Å
Volume 99.0 Å³ per formula unit, formation energy -2327 kJ/mol